# Relaxed crystal structures (computed, from a machine-learned potential, ±1.2 kcal/mol per atom)

### In3FeTi2O10
Space group P2_1 (No. 4), 32 atoms in the conventional cell
Cell: a = 5.890 Å, b = 10.055 Å, c = 6.365 Å, β = 107.99 °
Ti ×2 at 0.3031 0.1545 0.5097; neighbours 6 O at 1.84–2.08 Å
Ti ×2 at 0.2590 0.5027 0.5007; neighbours 6 O at 1.82–2.01 Å
In ×2 at 0.2489 0.9972 0.0025; neighbours 6 O at 2.12–2.29 Å
In ×2 at 0.2281 0.6673 0.9958; neighbours 6 O at 2.16–2.25 Å
In ×2 at 0.2717 0.3326 0.0063; neighbours 6 O at 2.15–2.25 Å
Fe ×2 at 0.1878 0.8445 0.4928; neighbours 6 O at 1.90–2.15 Å
O ×2 at 0.9469 0.5426 0.4978; neighbours 2 Ti at 1.84–1.88 Å, 1 Fe at 2.15 Å
O ×2 at 0.5620 0.4643 0.5050; neighbours 2 Ti at 1.82–2.08 Å, 1 Fe at 1.90 Å
O ×2 at 0.8940 0.3324 0.8358; neighbours 1 Fe at 2.00 Å, 3 In at 2.15–2.25 Å
O ×2 at 0.6108 0.6645 0.1681; neighbours 1 Ti at 1.96 Å, 3 In at 2.18–2.29 Å
O ×2 at 0.8563 0.8169 0.5003; neighbours 2 Ti at 1.87–1.99 Å, 1 Fe at 1.99 Å
O ×2 at 0.6259 0.1827 0.5026; neighbours 2 Ti at 1.94 Å, 1 Fe at 1.96 Å
O ×2 at 0.8595 0.0002 0.8315; neighbours 1 Ti at 2.01 Å, 3 In at 2.16–2.24 Å
O ×2 at 0.6397 0.0004 0.1673; neighbours 1 Ti at 2.01 Å, 3 In at 2.17–2.24 Å
O ×2 at 0.8319 0.6642 0.8288; neighbours 1 Ti at 2.06 Å, 3 In at 2.12–2.25 Å
O ×2 at 0.6647 0.3331 0.1685; neighbours 1 Fe at 2.06 Å, 3 In at 2.12–2.23 Å
Volume 179.3 Å³ per formula unit, formation energy -883 kcal/mol

### Sn5Ge2N6
Space group C2/c (No. 15), 52 atoms in the conventional cell
Cell: a = 8.870 Å, b = 6.755 Å, c = 14.709 Å, β = 95.45 °
Sn ×8 at 0.5717 0.2249 0.4737; neighbours 3 N at 2.24–2.31 Å
Sn ×8 at 0.1355 0.0856 0.1859; neighbours 3 N at 2.10–2.20 Å
Sn ×4 at 0.5000 0.0859 0.2500; neighbours 2 N at 2.18 Å
Ge ×8 at 0.7645 0.2025 0.0922; neighbours 4 N at 1.77–1.95 Å, 1 Ge at 2.77 Å
N ×8 at 0.8972 0.0876 0.1730; neighbours 1 Ge at 1.77 Å, 2 Sn at 2.10–2.12 Å
N ×8 at 0.5934 0.2739 0.1490; neighbours 1 Ge at 1.86 Å, 3 Sn at 2.18–2.24 Å
N ×8 at 0.3503 0.8982 0.0179; neighbours 2 Ge at 1.92–1.95 Å, 2 Sn at 2.28–2.31 Å
Volume 219.3 Å³ per formula unit, formation energy 72 kcal/mol

### Bi
Space group R-3m (No. 166), 6 atoms in the conventional cell
Cell: a = 4.511 Å, c = 11.977 Å
Bi ×6 at 0.0000 0.0000 0.2343; neighbours 6 Bi at 3.07–3.52 Å
Volume 35.2 Å³ per formula unit, formation energy 0 kcal/mol

### LiFeP3O9
Space group P-1 (No. 2), 56 atoms in the conventional cell
Cell: a = 9.238 Å, b = 9.341 Å, c = 9.567 Å, α = 109.60 °, β = 104.27 °, γ = 108.55 °
Li ×2 at 0.6521 0.0659 0.4976; neighbours 5 O at 1.99–2.11 Å
Li ×2 at 0.3674 0.1468 0.3298; neighbours 5 O at 1.97–2.48 Å
Fe ×2 at 0.7472 0.2334 0.2773; neighbours 6 O at 1.99–2.17 Å
Fe ×2 at 0.1016 0.2960 0.2136; neighbours 6 O at 2.03–2.22 Å
P ×2 at 0.4285 0.6646 0.2942; neighbours 4 O at 1.47–1.59 Å
P ×2 at 0.0587 0.7875 0.1625; neighbours 4 O at 1.47–1.60 Å
P ×2 at 0.0049 0.6116 0.3561; neighbours 4 O at 1.49–1.58 Å
P ×2 at 0.4845 0.8512 0.1060; neighbours 4 O at 1.47–1.59 Å
P ×2 at 0.1868 0.0868 0.9175; neighbours 4 O at 1.49–1.58 Å
P ×2 at 0.3086 0.4276 0.5903; neighbours 4 O at 1.48–1.59 Å
O ×2 at 0.5487 0.0151 0.2531; neighbours 1 P at 1.50 Å, 2 Li at 2.11–2.48 Å, 1 Fe at 2.16 Å
O ×2 at 0.9091 0.8359 0.1721; neighbours 2 P at 1.58–1.60 Å
O ×2 at 0.9498 0.2718 0.0037; neighbours 1 P at 1.47 Å, 1 Fe at 2.04 Å
O ×2 at 0.6368 0.8178 0.0806; neighbours 2 P at 1.58 Å
O ×2 at 0.9981 0.3731 0.8029; neighbours 2 P at 1.57–1.60 Å
O ×2 at 0.6026 0.3023 0.8606; neighbours 2 P at 1.58 Å
O ×2 at 0.3698 0.8256 0.9533; neighbours 1 P at 1.47 Å, 1 Fe at 1.99 Å
O ×2 at 0.1144 0.9014 0.8065; neighbours 1 P at 1.50 Å, 2 Fe at 2.16–2.17 Å
O ×2 at 0.0268 0.5653 0.6731; neighbours 1 P at 1.50 Å, 2 Fe at 2.13–2.22 Å
O ×2 at 0.1478 0.3554 0.6245; neighbours 2 P at 1.58 Å
O ×2 at 0.4288 0.3949 0.7129; neighbours 2 P at 1.59 Å
O ×2 at 0.7839 0.0760 0.7023; neighbours 1 P at 1.48 Å, 2 Li at 1.97–1.99 Å
O ×2 at 0.8038 0.8633 0.9143; neighbours 1 P at 1.49 Å, 1 Fe at 2.15 Å, 1 Li at 2.43 Å
O ×2 at 0.7243 0.4769 0.7386; neighbours 1 P at 1.47 Å, 1 Fe at 2.03 Å
O ×2 at 0.5037 0.1738 0.5561; neighbours 1 P at 1.49 Å, 3 Li at 2.02–2.10 Å
O ×2 at 0.3688 0.6118 0.6414; neighbours 1 P at 1.48 Å, 1 Fe at 2.12 Å
O ×2 at 0.2751 0.3134 0.4212; neighbours 1 P at 1.50 Å, 1 Li at 2.05 Å, 1 Fe at 2.14 Å
O ×2 at 0.8416 0.2489 0.5038; neighbours 1 P at 1.49 Å, 1 Li at 1.99 Å, 1 Fe at 2.06 Å
Volume 169.3 Å³ per formula unit, formation energy -776 kcal/mol

### Li12Co3MnC4P4O28
Space group Pm (No. 6), 52 atoms in the conventional cell
Cell: a = 8.391 Å, b = 6.360 Å, c = 9.803 Å, β = 96.22 °
Li ×1 at 0.8956 0.5000 0.3996; neighbours 4 O at 1.86–2.08 Å
Li ×1 at 0.8985 0.5000 0.9003; neighbours 4 O at 1.86–2.11 Å
Li ×2 at 0.7291 0.7332 0.1345; neighbours 5 O at 2.07–2.17 Å
Li ×2 at 0.7303 0.7330 0.6330; neighbours 5 O at 2.07–2.17 Å
Li ×2 at 0.2724 0.2324 0.3653; neighbours 5 O at 2.09–2.17 Å
Li ×2 at 0.2685 0.2322 0.8674; neighbours 5 O at 2.09–2.21 Å
Li ×1 at 0.1036 0.0000 0.1010; neighbours 4 O at 1.87–2.10 Å
Li ×1 at 0.1043 0.0000 0.5989; neighbours 4 O at 1.87–2.08 Å
Mn ×1 at 0.3402 0.5000 0.6126; neighbours 6 O at 2.04–2.36 Å
Co ×1 at 0.6672 0.0000 0.3922; neighbours 6 O at 2.01–2.25 Å
Co ×1 at 0.6673 0.0000 0.8937; neighbours 6 O at 2.02–2.26 Å
Co ×1 at 0.3326 0.5000 0.1057; neighbours 6 O at 2.01–2.24 Å
P ×1 at 0.5903 0.5000 0.3634; neighbours 4 O at 1.52–1.55 Å
P ×1 at 0.5931 0.5000 0.8701; neighbours 4 O at 1.52–1.54 Å
P ×1 at 0.4101 0.0000 0.1326; neighbours 4 O at 1.52–1.54 Å
P ×1 at 0.4098 0.0000 0.6316; neighbours 4 O at 1.52–1.55 Å
C ×1 at 0.9589 0.0000 0.3362; neighbours 3 O at 1.28–1.30 Å
C ×1 at 0.9587 0.0000 0.8362; neighbours 3 O at 1.27–1.30 Å
C ×1 at 0.0419 0.5000 0.1646; neighbours 3 O at 1.28–1.30 Å
C ×1 at 0.0356 0.5000 0.6655; neighbours 3 O at 1.27–1.29 Å
O ×1 at 0.9316 0.0000 0.4617; neighbours 1 C at 1.28 Å, 1 Li at 1.87 Å, 1 Co at 2.25 Å
O ×1 at 0.8995 0.5000 0.2005; neighbours 1 C at 1.28 Å, 3 Li at 1.96–2.11 Å
O ×1 at 0.9331 0.0000 0.9619; neighbours 1 C at 1.27 Å, 1 Li at 1.87 Å, 1 Co at 2.26 Å
O ×1 at 0.8357 0.0000 0.2444; neighbours 1 C at 1.30 Å, 1 Co at 2.13 Å, 2 Li at 2.15 Å
O ×1 at 0.8923 0.5000 0.7003; neighbours 1 C at 1.28 Å, 3 Li at 1.96–2.07 Å
O ×1 at 0.8341 0.0000 0.7454; neighbours 1 C at 1.30 Å, 1 Co at 2.13 Å, 2 Li at 2.16 Å
O ×2 at 0.6952 0.6878 0.4170; neighbours 1 P at 1.54 Å, 1 Co at 2.01 Å, 2 Li at 2.08–2.13 Å
O ×2 at 0.6962 0.6882 0.9247; neighbours 1 P at 1.54 Å, 1 Co at 2.02 Å, 2 Li at 2.07–2.11 Å
O ×1 at 0.5744 0.0000 0.0816; neighbours 1 P at 1.52 Å, 1 Co at 2.08 Å, 2 Li at 2.17 Å
O ×1 at 0.5688 0.5000 0.2048; neighbours 1 P at 1.55 Å, 1 Co at 2.11 Å, 2 Li at 2.16 Å
O ×1 at 0.5743 0.0000 0.5803; neighbours 1 P at 1.52 Å, 1 Co at 2.08 Å, 2 Li at 2.17 Å
O ×1 at 0.5766 0.5000 0.7117; neighbours 1 P at 1.54 Å, 1 Mn at 2.11 Å, 2 Li at 2.16 Å
O ×1 at 0.4316 0.0000 0.2911; neighbours 1 P at 1.54 Å, 1 Co at 2.11 Å, 2 Li at 2.17 Å
O ×1 at 0.4262 0.5000 0.4146; neighbours 1 P at 1.52 Å, 1 Mn at 2.14 Å, 2 Li at 2.16 Å
O ×1 at 0.4322 0.0000 0.7902; neighbours 1 P at 1.55 Å, 1 Co at 2.12 Å, 2 Li at 2.21 Å
O ×1 at 0.4252 0.5000 0.9155; neighbours 1 P at 1.52 Å, 1 Co at 2.10 Å, 2 Li at 2.17 Å
O ×2 at 0.3047 0.8123 0.0793; neighbours 1 P at 1.54 Å, 1 Co at 2.01 Å, 2 Li at 2.09 Å
O ×2 at 0.3040 0.1859 0.5777; neighbours 1 P at 1.54 Å, 1 Mn at 2.04 Å, 2 Li at 2.08 Å
O ×1 at 0.1656 0.5000 0.2559; neighbours 1 C at 1.30 Å, 1 Co at 2.14 Å, 2 Li at 2.15 Å
O ×1 at 0.1016 0.0000 0.3005; neighbours 1 C at 1.28 Å, 3 Li at 1.96–2.11 Å
O ×1 at 0.1567 0.5000 0.7594; neighbours 1 C at 1.29 Å, 2 Li at 2.16 Å, 1 Mn at 2.22 Å
O ×1 at 0.0689 0.5000 0.0390; neighbours 1 C at 1.28 Å, 1 Li at 1.86 Å, 1 Co at 2.24 Å
O ×1 at 0.1007 0.0000 0.7990; neighbours 1 C at 1.28 Å, 3 Li at 1.97–2.10 Å
O ×1 at 0.0626 0.5000 0.5404; neighbours 1 C at 1.27 Å, 1 Li at 1.86 Å, 1 Mn at 2.36 Å
Volume 520.0 Å³ per formula unit, formation energy -2674 kcal/mol

### LiVSiO4
Space group P2_1/c (No. 14), 28 atoms in the conventional cell
Cell: a = 4.985 Å, b = 10.222 Å, c = 8.249 Å, β = 126.10 °
Li ×4 at 0.1897 0.1508 0.5066; neighbours 4 O at 1.94–2.04 Å
V ×4 at 0.6901 0.3343 0.5122; neighbours 4 O at 1.89–1.91 Å
Si ×4 at 0.9377 0.4094 0.2586; neighbours 4 O at 1.62 Å
O ×4 at 0.3744 0.6179 0.7320; neighbours 1 Si at 1.63 Å, 1 V at 1.91 Å, 1 Li at 1.99 Å
O ×4 at 0.7384 0.8379 0.0466; neighbours 1 Si at 1.63 Å, 1 V at 1.89 Å, 1 Li at 2.04 Å
O ×4 at 0.1453 0.8394 0.4434; neighbours 1 Si at 1.63 Å, 1 V at 1.90 Å, 1 Li at 1.94 Å
O ×4 at 0.9919 0.0640 0.2431; neighbours 1 Si at 1.62 Å, 1 V at 1.90 Å, 1 Li at 1.99 Å
Volume 84.9 Å³ per formula unit, formation energy -436 kcal/mol

### Na5Ni2C2P2O14
Space group P1 (No. 1), 50 atoms in the conventional cell
Cell: a = 6.544 Å, b = 9.988 Å, c = 10.097 Å, α = 60.79 °, β = 89.80 °, γ = 87.75 °
Na ×1 at 0.5164 0.2630 0.7324; neighbours 7 O at 2.28–2.66 Å
Na ×1 at 0.0040 0.2703 0.7289; neighbours 7 O at 2.29–2.68 Å
Na ×1 at 0.0038 0.7404 0.7496; neighbours 7 O at 2.26–2.84 Å
Na ×1 at 0.4801 0.7332 0.7637; neighbours 7 O at 2.25–2.59 Å
Na ×1 at 0.2443 0.9196 0.9304; neighbours 6 O at 2.28–2.67 Å
Na ×1 at 0.2404 0.9207 0.4169; neighbours 6 O at 2.32–2.74 Å
Na ×1 at 0.7769 0.0770 0.0741; neighbours 7 O at 2.36–2.69 Å
Na ×1 at 0.0035 0.2618 0.2581; neighbours 7 O at 2.32–2.87 Å
Na ×1 at 0.5155 0.2568 0.2559; neighbours 7 O at 2.27–2.82 Å
Na ×1 at 0.0184 0.7180 0.2646; neighbours 7 O at 2.19–2.74 Å
Ni ×1 at 0.2642 0.3500 0.9358; neighbours 6 O at 1.98–2.18 Å
Ni ×1 at 0.7376 0.6563 0.5601; neighbours 6 O at 1.89–2.10 Å
Ni ×1 at 0.2618 0.3527 0.4344; neighbours 6 O at 1.98–2.18 Å
Ni ×1 at 0.7386 0.6569 0.0649; neighbours 6 O at 1.87–2.11 Å
P ×1 at 0.7589 0.4216 0.9348; neighbours 4 O at 1.53–1.57 Å
P ×1 at 0.2506 0.5838 0.5648; neighbours 4 O at 1.52–1.55 Å
P ×1 at 0.7515 0.4251 0.4290; neighbours 4 O at 1.52–1.58 Å
P ×1 at 0.2470 0.5858 0.0588; neighbours 4 O at 1.52–1.54 Å
C ×1 at 0.7517 0.9240 0.9009; neighbours 3 O at 1.24–1.31 Å
C ×1 at 0.7467 0.9214 0.3958; neighbours 3 O at 1.24–1.31 Å
C ×1 at 0.2545 0.0664 0.6040; neighbours 3 O at 1.27–1.29 Å
C ×1 at 0.2286 0.0731 0.1022; neighbours 3 O at 1.26–1.29 Å
O ×1 at 0.2726 0.1298 0.9605; neighbours 1 C at 1.29 Å, 1 Ni at 2.09 Å, 3 Na at 2.28–2.68 Å
O ×1 at 0.9491 0.3194 0.9527; neighbours 1 P at 1.53 Å, 1 Ni at 2.09 Å, 3 Na at 2.44–2.87 Å
O ×1 at 0.5769 0.3222 0.9540; neighbours 1 P at 1.53 Å, 1 Ni at 2.05 Å, 3 Na at 2.46–2.82 Å
O ×1 at 0.2555 0.4306 0.7120; neighbours 1 P at 1.53 Å, 1 Ni at 1.99 Å, 2 Na at 2.28 Å
O ×1 at 0.7455 0.4658 0.5621; neighbours 1 P at 1.58 Å, 1 Ni at 1.89 Å, 2 Na at 2.46 Å
O ×1 at 0.2364 0.5541 0.9240; neighbours 1 P at 1.54 Å, 1 Ni at 1.98 Å, 2 Na at 2.34–2.40 Å
O ×1 at 0.7510 0.5718 0.7834; neighbours 1 P at 1.53 Å, 1 Ni at 1.99 Å, 2 Na at 2.29–2.31 Å
O ×1 at 0.0554 0.6838 0.5499; neighbours 1 P at 1.55 Å, 1 Ni at 2.10 Å, 3 Na at 2.36–2.74 Å
O ×1 at 0.4278 0.6838 0.5607; neighbours 1 P at 1.55 Å, 1 Ni at 2.04 Å, 2 Na at 2.36–2.38 Å
O ×1 at 0.7462 0.8310 0.8471; neighbours 1 C at 1.29 Å, 1 Ni at 2.03 Å, 2 Na at 2.32–2.38 Å
O ×1 at 0.7358 0.8251 0.3464; neighbours 1 C at 1.29 Å, 1 Ni at 1.99 Å, 2 Na at 2.44–2.69 Å
O ×1 at 0.7369 0.8525 0.5439; neighbours 1 C at 1.31 Å, 1 Ni at 1.89 Å, 2 Na at 2.49–2.59 Å
O ×1 at 0.2367 0.9225 0.6869; neighbours 1 C at 1.27 Å, 4 Na at 2.25–2.74 Å
O ×1 at 0.1470 0.9447 0.1742; neighbours 1 C at 1.26 Å, 4 Na at 2.19–2.67 Å
O ×1 at 0.7745 0.0648 0.8308; neighbours 1 C at 1.24 Å, 3 Na at 2.36–2.52 Å
O ×1 at 0.7649 0.0621 0.3146; neighbours 1 C at 1.24 Å, 3 Na at 2.33–2.42 Å
O ×1 at 0.2623 0.1290 0.4585; neighbours 1 C at 1.29 Å, 1 Ni at 2.13 Å, 3 Na at 2.32–2.48 Å
O ×1 at 0.2649 0.1551 0.6628; neighbours 1 C at 1.29 Å, 1 Ni at 2.18 Å, 3 Na at 2.29–2.58 Å
O ×1 at 0.2639 0.1554 0.1657; neighbours 1 C at 1.29 Å, 1 Ni at 2.18 Å, 3 Na at 2.37–2.49 Å
O ×1 at 0.9500 0.3312 0.4495; neighbours 1 P at 1.53 Å, 1 Ni at 2.06 Å, 2 Na at 2.37–2.60 Å
O ×1 at 0.5718 0.3259 0.4470; neighbours 1 P at 1.52 Å, 1 Ni at 2.03 Å, 2 Na at 2.38–2.66 Å
O ×1 at 0.2581 0.4343 0.2067; neighbours 1 P at 1.52 Å, 1 Ni at 2.03 Å, 2 Na at 2.27–2.32 Å
O ×1 at 0.7581 0.4637 0.0656; neighbours 1 P at 1.57 Å, 1 Ni at 1.93 Å, 2 Na at 2.52–2.62 Å
O ×1 at 0.2567 0.5523 0.4317; neighbours 1 P at 1.52 Å, 1 Ni at 1.98 Å, 1 Na at 2.26 Å
O ×1 at 0.7463 0.5763 0.2794; neighbours 1 P at 1.53 Å, 1 Ni at 1.91 Å, 1 Na at 2.28 Å
O ×1 at 0.4317 0.6857 0.0339; neighbours 1 P at 1.54 Å, 1 Ni at 2.02 Å, 2 Na at 2.34–2.55 Å
O ×1 at 0.0574 0.6868 0.0507; neighbours 1 P at 1.54 Å, 1 Ni at 2.11 Å, 3 Na at 2.34–2.84 Å
O ×1 at 0.7316 0.8518 0.0483; neighbours 1 C at 1.31 Å, 1 Ni at 1.87 Å, 2 Na at 2.42–2.66 Å
Volume 287.7 Å³ per formula unit, formation energy -1174 kcal/mol

### TlFe2S2
Space group I4/mmm (No. 139), 10 atoms in the conventional cell
Cell: a = 3.677 Å, c = 13.929 Å
Tl ×2 at 0.5000 0.5000 0.5000; neighbours 8 S at 3.28 Å
Fe ×4 at 0.0000 0.5000 0.2500; neighbours 4 S at 2.36 Å, 4 Fe at 2.60 Å
S ×4 at 0.5000 0.5000 0.1432; neighbours 4 Fe at 2.36 Å, 4 Tl at 3.28 Å
Volume 94.1 Å³ per formula unit, formation energy -42 kcal/mol